## MgJ2Se4 in Pnma (No. 62): J = Tb, Ho, Er and Tm (computed, from a machine-learned potential, ±0.7 kcal/mol per atom)

| compound | a (Å) | b (Å) | c (Å) | volume per formula unit (Å³) | formation energy from the elements (kcal/mol) |
| --- | --- | --- | --- | --- | --- |
| MgTb2Se4 | 8.162 | 7.518 | 11.869 | 182.1 | −280 |
| MgHo2Se4 | 8.092 | 7.538 | 11.798 | 179.9 | −280 |
| MgEr2Se4 | 8.053 | 7.546 | 11.751 | 178.5 | −279 |
| MgTm2Se4 | 8.010 | 7.556 | 11.708 | 177.1 | −275 |